Crystal structures (computed, ±3 kJ/mol per atom)

Sb2S19F12
Space group P2_1/c (No. 14), 132 atoms in the conventional cell
Cell: a = 14.149 Å, b = 13.241 Å, c = 15.233 Å, β = 105.83 °
Sb ×4 at 0.0270 0.2846 0.4035
Sb ×4 at 0.4778 0.2528 0.4679
S ×4 at 0.5931 0.0959 0.2188
S ×4 at 0.5680 0.9840 0.2961
S ×4 at 0.6701 0.0037 0.4221
S ×4 at 0.7644 0.8876 0.4208
S ×4 at 0.8451 0.9349 0.3346
S ×4 at 0.7553 0.9004 0.2088
S ×4 at 0.7012 0.0381 0.1506
S ×4 at 0.8172 0.1388 0.2025
S ×4 at 0.8639 0.1624 0.0890
S ×4 at 0.7942 0.2941 0.0341
S ×4 at 0.0988 0.9026 0.4298
S ×4 at 0.8992 0.4553 0.1964
S ×4 at 0.7897 0.5627 0.1583
S ×4 at 0.8363 0.6531 0.2836
S ×4 at 0.7279 0.6434 0.3430
S ×4 at 0.7652 0.5172 0.4266
S ×4 at 0.6582 0.4186 0.3621
S ×4 at 0.6979 0.3711 0.2473
S ×4 at 0.3411 0.9864 0.3425
F ×4 at 0.1606 0.2600 0.4160
F ×4 at 0.0052 0.1445 0.4091
F ×4 at 0.0015 0.2728 0.2755
F ×4 at 0.0525 0.2919 0.5310
F ×4 at 0.0492 0.4237 0.3957
F ×4 at 0.8932 0.3090 0.3902
F ×4 at 0.3571 0.2070 0.3915
F ×4 at 0.5988 0.2995 0.5439
F ×4 at 0.4462 0.3855 0.4256
F ×4 at 0.5370 0.2294 0.3733
F ×4 at 0.4184 0.2746 0.5623
F ×4 at 0.5094 0.1204 0.5095
Volume 686.4 Å³ per formula unit, formation energy -3238 kJ/mol

SmSF
Space group P4/nmm (No. 129), 6 atoms in the conventional cell, origin choice 2
Cell: a = 3.856 Å, c = 6.823 Å
Sm ×2 at 0.7500 0.7500 0.7707
S ×2 at 0.2500 0.2500 0.6473
F ×2 at 0.2500 0.7500 0.0000
Volume 50.7 Å³ per formula unit, formation energy -959 kJ/mol
Same arrangement of atoms: NdTeCl, CeTeCl, YSF, NpSO

Sn4SF6
Space group P1 (No. 1), 11 atoms in the conventional cell
Cell: a = 4.598 Å, b = 6.943 Å, c = 7.179 Å, α = 70.37 °, β = 85.96 °, γ = 89.94 °
Sn ×1 at 0.9389 0.9188 0.6265
Sn ×1 at 0.0865 0.5059 0.0540
Sn ×1 at 0.5508 0.0643 0.1094
Sn ×1 at 0.5252 0.4834 0.5102
S ×1 at 0.1557 0.8964 0.9679
F ×1 at 0.2359 0.6952 0.6200
F ×1 at 0.6578 0.7832 0.3339
F ×1 at 0.7527 0.6346 0.8310
F ×1 at 0.6717 0.4539 0.2227
F ×1 at 0.1466 0.4981 0.3695
F ×1 at 0.2699 0.0746 0.3464
Volume 215.3 Å³ per formula unit, formation energy -2052 kJ/mol

TbSF
Space group P4/nmm (No. 129), 6 atoms in the conventional cell, origin choice 2
Cell: a = 3.783 Å, c = 6.780 Å
Tb ×2 at 0.2500 0.2500 0.7715
S ×2 at 0.7500 0.7500 0.6457
F ×2 at 0.7500 0.2500 0.0000
Volume 48.5 Å³ per formula unit, formation energy -960 kJ/mol
Same arrangement of atoms: LaTeCl

WSF4
Space group Pca2_1 (No. 29), 48 atoms in the conventional cell
Cell: a = 16.939 Å, b = 5.262 Å, c = 9.414 Å
W ×4 at 0.3439 0.4737 0.9941
W ×4 at 0.3740 0.1630 0.6004
S ×4 at 0.3560 0.5837 0.2057
S ×4 at 0.4775 0.0296 0.6939
F ×4 at 0.3275 0.3393 0.7617
F ×4 at 0.2577 0.3053 0.5030
F ×4 at 0.4364 0.5946 0.9160
F ×4 at 0.3858 0.1479 0.9978
F ×4 at 0.1153 0.0472 0.9167
F ×4 at 0.0975 0.4871 0.0432
F ×4 at 0.1962 0.9081 0.1445
F ×4 at 0.2126 0.7379 0.4164
Volume 104.9 Å³ per formula unit, formation energy -1258 kJ/mol

YSF
Space group P4/nmm (No. 129), 6 atoms in the conventional cell, origin choice 2
Cell: a = 3.750 Å, c = 6.775 Å
Y ×2 at 0.2500 0.2500 0.2271
S ×2 at 0.2500 0.2500 0.6448
F ×2 at 0.2500 0.7500 0.0000
Volume 47.6 Å³ per formula unit, formation energy -976 kJ/mol
Same arrangement of atoms: PbBrCl, EuClF

Y2S2F
Space group I4/mmm (No. 139), 10 atoms in the conventional cell
Cell: a = 3.853 Å, c = 14.365 Å
Y ×4 at 0.0000 0.0000 0.6500
S ×4 at 0.0000 0.0000 0.8451
F ×2 at 0.5000 0.5000 0.0000
Volume 106.6 Å³ per formula unit, formation energy -1372 kJ/mol
Same arrangement of atoms: Tb2S2F, Dy2S2F, Ho2S2F, Ca2CoN2

YSF
Space group P6_3/mmc (No. 194), 12 atoms in the conventional cell
Cell: a = 4.015 Å, c = 16.693 Å
Y ×2 at 0.6667 0.3333 0.7500
Y ×2 at 0.0000 0.0000 0.5000
S ×4 at 0.6667 0.3333 0.5861
F ×2 at 0.3333 0.6667 0.7500
F ×2 at 0.0000 0.0000 0.7500
Volume 58.3 Å³ per formula unit, formation energy -960 kJ/mol
Same arrangement of atoms: LuSeF, TmSeF, YbSF